# Crystal structures (computed, machine-learned potential, ±0.05 eV/atom)

### TiTc2Ge
Space group Imm2 (No. 44), 8 atoms in the conventional cell
Cell: a = 3.141 Å, b = 4.112 Å, c = 8.842 Å
Ti ×2 at 0.5000 0.0000 0.4947; neighbours 8 Tc at 2.59–3.04 Å, 4 Ge at 2.79–2.95 Å, 2 Ti at 3.14 Å
Tc ×2 at 0.0000 0.0000 0.2476; neighbours 4 Ge at 2.59 Å, 6 Tc at 2.68–3.14 Å, 4 Ti at 2.69–3.04 Å
Tc ×2 at 0.0000 0.5000 0.5020; neighbours 4 Ti at 2.59 Å, 6 Tc at 2.68–3.14 Å, 4 Ge at 2.68–3.04 Å
Ge ×2 at 0.5000 0.5000 0.2557; neighbours 8 Tc at 2.59–3.04 Å, 4 Ti at 2.79–2.95 Å
Volume 57.1 Å³ per formula unit, formation energy -0.417 eV/atom

### VTc2Ge
Space group Fm-3m (No. 225), 16 atoms in the conventional cell
Cell: a = 6.028 Å
V ×4 at 0.0000 0.5000 0.0000; neighbours 8 Tc at 2.61 Å, 6 Ge at 3.01 Å
Tc ×8 at 0.2500 0.7500 0.2500; neighbours 4 Ge at 2.61 Å, 4 V at 2.61 Å, 6 Tc at 3.01 Å
Ge ×4 at 0.0000 0.0000 0.0000; neighbours 8 Tc at 2.61 Å, 6 V at 3.01 Å
Volume 54.8 Å³ per formula unit, formation energy -0.363 eV/atom

### GeTe
Space group Pm-3m (No. 221), 2 atoms in the conventional cell
Cell: a = 3.615 Å
Ge ×1 at 0.5000 0.5000 0.5000
Te ×1 at 0.0000 0.0000 0.0000
Volume 47.2 Å³ per formula unit, formation energy 0.280 eV/atom

### Ge3Te
Space group Fmm2 (No. 42), 16 atoms in the conventional cell
Cell: a = 5.385 Å, b = 6.197 Å, c = 10.483 Å
Ge ×8 at 0.5000 0.2831 0.6334; neighbours 4 Ge at 2.64–2.72 Å, 1 Te at 2.93 Å
Ge ×4 at 0.0000 0.5000 0.8215; neighbours 2 Ge at 2.64 Å, 2 Te at 2.85 Å
Te ×4 at 0.0000 0.5000 0.4101; neighbours 4 Ge at 2.85–2.93 Å
Volume 87.4 Å³ per formula unit, formation energy 0.250 eV/atom